# Crystal structures (computed, machine-learned potential, ±3 kJ/mol per atom)

### LiPr2Br2O4
Space group Cm (No. 8), 18 atoms in the conventional cell
Cell: a = 11.583 Å, b = 4.144 Å, c = 7.661 Å, β = 116.50 °
Li ×2 at 0.6083 0.5000 0.2566; neighbours 2 O at 1.95–2.01 Å, 2 Br at 2.56 Å
Pr ×2 at 0.7680 0.5000 0.6936; neighbours 6 O at 2.30–2.60 Å, 3 Br at 3.04–3.12 Å
Pr ×2 at 0.8633 0.0000 0.3589; neighbours 5 O at 1.98–2.41 Å, 3 Br at 3.12–3.33 Å
Br ×2 at 0.4673 0.0000 0.1200; neighbours 2 Li at 2.56 Å, 3 Pr at 3.04–3.33 Å
Br ×2 at 0.1783 0.5000 0.9131; neighbours 3 Pr at 3.12 Å
O ×2 at 0.0540 0.0000 0.4712; neighbours 2 Pr at 1.98–2.30 Å, 1 Li at 2.01 Å
O ×2 at 0.7348 0.0000 0.5349; neighbours 1 O at 1.50 Å, 3 Pr at 2.35–2.41 Å
O ×2 at 0.7964 0.5000 0.3751; neighbours 1 Li at 1.95 Å, 3 Pr at 2.23–2.60 Å
O ×2 at 0.8756 0.0000 0.6747; neighbours 1 O at 1.50 Å, 3 Pr at 2.36–2.46 Å
Volume 164.5 Å³ per formula unit, formation energy −2071 kJ/mol

### LiTa2Te4Br10O
Space group P1 (No. 1), 18 atoms in the conventional cell
Cell: a = 6.975 Å, b = 8.965 Å, c = 9.260 Å, α = 80.62 °, β = 84.54 °, γ = 73.01 °
Li ×1 at 0.1095 0.2558 0.3390; neighbours 4 Br at 2.46–2.57 Å
Ta ×1 at 0.4908 0.3697 0.3721; neighbours 1 O at 1.80 Å, 5 Br at 2.45–2.73 Å
Ta ×1 at 0.5079 0.6482 0.6372; neighbours 1 O at 2.01 Å, 5 Br at 2.46–2.56 Å
Te ×1 at 0.9215 0.8134 0.0079; neighbours 2 Te at 2.72 Å
Te ×1 at 0.0858 0.1917 0.9681; neighbours 2 Te at 2.73 Å
Te ×1 at 0.1858 0.9075 0.1459; neighbours 2 Te at 2.73 Å
Te ×1 at 0.8115 0.1003 0.8389; neighbours 2 Te at 2.72 Å
Br ×1 at 0.4368 0.1789 0.1870; neighbours 1 Li at 2.54 Å, 1 Ta at 2.73 Å
Br ×1 at 0.6428 0.5062 0.1610; neighbours 1 Ta at 2.45 Å
Br ×1 at 0.1352 0.5368 0.3041; neighbours 1 Li at 2.54 Å, 1 Ta at 2.57 Å
Br ×1 at 0.8170 0.1599 0.4274; neighbours 1 Li at 2.46 Å, 1 Ta at 2.53 Å
Br ×1 at 0.6493 0.7957 0.4253; neighbours 1 Ta at 2.47 Å
Br ×1 at 0.3244 0.2019 0.5621; neighbours 1 Ta at 2.54 Å, 1 Li at 2.57 Å
Br ×1 at 0.1613 0.7967 0.5766; neighbours 1 Ta at 2.46 Å
Br ×1 at 0.8620 0.4745 0.6940; neighbours 1 Ta at 2.56 Å
Br ×1 at 0.3760 0.4788 0.8391; neighbours 1 Ta at 2.49 Å
Br ×1 at 0.5333 0.8322 0.8063; neighbours 1 Ta at 2.50 Å
O ×1 at 0.5075 0.4946 0.5017; neighbours 2 Ta at 1.80–2.01 Å
Volume 545.7 Å³ per formula unit, formation energy −1650 kJ/mol

### LiTa2Te4Br10O
Space group P1 (No. 1), 18 atoms in the conventional cell
Cell: a = 7.022 Å, b = 8.772 Å, c = 9.164 Å, α = 83.35 °, β = 87.31 °, γ = 74.40 °
Li ×1 at 0.8540 0.5031 0.4255; neighbours 5 Br at 2.50–2.79 Å
Ta ×1 at 0.5009 0.3467 0.3716; neighbours 1 O at 1.89 Å, 5 Br at 2.45–2.61 Å
Ta ×1 at 0.4901 0.6452 0.6445; neighbours 1 O at 1.93 Å, 5 Br at 2.43–2.66 Å
Te ×1 at 0.9239 0.8105 0.0075; neighbours 2 Te at 2.72 Å
Te ×1 at 0.0890 0.1948 0.9919; neighbours 2 Te at 2.72 Å
Te ×1 at 0.1897 0.9073 0.1576; neighbours 2 Te at 2.72 Å
Te ×1 at 0.8260 0.0974 0.8405; neighbours 2 Te at 2.72 Å
Br ×1 at 0.4919 0.1563 0.1839; neighbours 1 Ta at 2.55 Å
Br ×1 at 0.6386 0.5172 0.1732; neighbours 1 Ta at 2.54 Å, 1 Li at 2.79 Å
Br ×1 at 0.1567 0.5209 0.2774; neighbours 1 Li at 2.50 Å, 1 Ta at 2.61 Å
Br ×1 at 0.8452 0.1918 0.4329; neighbours 1 Ta at 2.49 Å, 1 Li at 2.74 Å
Br ×1 at 0.6543 0.7982 0.4445; neighbours 1 Ta at 2.56 Å, 1 Li at 2.61 Å
Br ×1 at 0.3376 0.1990 0.5581; neighbours 1 Ta at 2.45 Å
Br ×1 at 0.1582 0.7961 0.5727; neighbours 1 Ta at 2.43 Å
Br ×1 at 0.8587 0.4832 0.7101; neighbours 1 Li at 2.60 Å, 1 Ta at 2.66 Å
Br ×1 at 0.3806 0.4747 0.8432; neighbours 1 Ta at 2.45 Å
Br ×1 at 0.5192 0.8420 0.8171; neighbours 1 Ta at 2.52 Å
O ×1 at 0.5101 0.4942 0.5041; neighbours 2 Ta at 1.89–1.93 Å
Volume 539.9 Å³ per formula unit, formation energy −1672 kJ/mol